Crystal structures (computed, ±0.05 eV/atom)

### Li5Sc2Fe3Si10O30
Space group C2 (No. 5), 200 atoms in the conventional cell
Cell: a = 9.646 Å, b = 43.883 Å, c = 5.299 Å, β = 110.12 °
Li ×2 at 0.5000 0.8510 0.5000; neighbours 4 O at 2.00–2.07 Å
Li ×2 at 0.5000 0.9511 0.0000; neighbours 4 O at 2.05–2.10 Å
Li ×2 at 0.5000 0.7500 0.0000; neighbours 4 O at 2.04–2.09 Å
Li ×2 at 0.5000 0.5516 0.0000; neighbours 4 O at 2.05–2.12 Å
Li ×2 at 0.5000 0.6498 0.5000; neighbours 4 O at 2.01–2.11 Å
Li ×2 at 0.0000 0.8504 0.0000; neighbours 4 O at 2.04–2.09 Å
Li ×2 at 0.0000 0.7504 0.5000; neighbours 4 O at 2.01–2.08 Å
Li ×2 at 0.0000 0.5509 0.5000; neighbours 4 O at 1.99–2.10 Å
Li ×2 at 0.0000 0.9510 0.5000; neighbours 4 O at 2.00–2.08 Å
Li ×2 at 0.0000 0.6490 0.0000; neighbours 4 O at 2.02–2.10 Å
Sc ×2 at 0.5000 0.6794 0.0000; neighbours 6 O at 2.00–2.18 Å
Sc ×2 at 0.5000 0.8802 0.0000; neighbours 6 O at 2.00–2.18 Å
Sc ×2 at 0.0000 0.7798 0.0000; neighbours 6 O at 2.00–2.19 Å
Sc ×2 at 0.0000 0.9807 0.0000; neighbours 6 O at 2.00–2.19 Å
Fe ×2 at 0.5000 0.9218 0.5000; neighbours 6 O at 1.91–2.17 Å
Fe ×2 at 0.5000 0.7210 0.5000; neighbours 6 O at 1.92–2.17 Å
Fe ×2 at 0.5000 0.5215 0.5000; neighbours 6 O at 1.91–2.16 Å
Fe ×2 at 0.0000 0.6204 0.5000; neighbours 6 O at 1.92–2.16 Å
Fe ×2 at 0.0000 0.8214 0.5000; neighbours 6 O at 1.92–2.17 Å
Fe ×2 at 0.0000 0.5795 0.0000; neighbours 6 O at 1.91–2.13 Å
Si ×4 at 0.7002 0.9830 0.4779; neighbours 4 O at 1.60–1.63 Å
Si ×4 at 0.7992 0.9179 0.0188; neighbours 4 O at 1.59–1.64 Å
Si ×4 at 0.7006 0.8174 0.9811; neighbours 4 O at 1.59–1.64 Å
Si ×4 at 0.7998 0.8825 0.5227; neighbours 4 O at 1.60–1.63 Å
Si ×4 at 0.7003 0.7820 0.4776; neighbours 4 O at 1.61–1.63 Å
Si ×4 at 0.2970 0.5817 0.5163; neighbours 4 O at 1.60–1.63 Å
Si ×4 at 0.2006 0.6816 0.4778; neighbours 4 O at 1.60–1.63 Å
Si ×4 at 0.2966 0.6167 0.0170; neighbours 4 O at 1.59–1.64 Å
Si ×4 at 0.2007 0.7170 0.9812; neighbours 4 O at 1.59–1.64 Å
Si ×4 at 0.1999 0.5186 0.9821; neighbours 4 O at 1.60–1.64 Å
O ×4 at 0.8592 0.9020 0.7991; neighbours 2 Si at 1.62 Å
O ×4 at 0.8691 0.9510 0.0957; neighbours 1 Si at 1.59 Å, 1 Sc at 2.00 Å, 1 Li at 2.08 Å
O ×4 at 0.8537 0.8978 0.2934; neighbours 2 Si at 1.62 Å
O ×4 at 0.8803 0.9839 0.5890; neighbours 1 Si at 1.63 Å, 1 Li at 2.00 Å, 1 Sc at 2.09 Å, 1 Fe at 2.16 Å
O ×4 at 0.6465 0.7972 0.7074; neighbours 2 Si at 1.62 Å
O ×4 at 0.6458 0.9992 0.7035; neighbours 2 Si at 1.62 Å
O ×4 at 0.6303 0.8504 0.9030; neighbours 1 Si at 1.59 Å, 1 Sc at 2.00 Å, 1 Li at 2.07 Å
O ×4 at 0.6336 0.6498 0.9095; neighbours 1 Si at 1.59 Å, 1 Sc at 2.00 Å, 1 Li at 2.11 Å
O ×4 at 0.6185 0.9177 0.8954; neighbours 1 Si at 1.64 Å, 1 Fe at 2.02 Å, 1 Li at 2.05 Å, 1 Sc at 2.18 Å
O ×4 at 0.6186 0.7169 0.8948; neighbours 1 Si at 1.64 Å, 1 Fe at 2.02 Å, 1 Li at 2.04 Å, 1 Sc at 2.18 Å
O ×4 at 0.6407 0.8016 0.2015; neighbours 2 Si at 1.62 Å
O ×4 at 0.6289 0.7487 0.4071; neighbours 1 Si at 1.61 Å, 1 Fe at 1.92 Å, 1 Li at 2.09 Å
O ×4 at 0.6287 0.9496 0.4102; neighbours 1 Si at 1.60 Å, 1 Fe at 1.91 Å, 1 Li at 2.10 Å
O ×4 at 0.6193 0.6829 0.4115; neighbours 1 Si at 1.63 Å, 1 Li at 2.01 Å, 1 Sc at 2.09 Å, 1 Fe at 2.17 Å
O ×4 at 0.6198 0.8839 0.4112; neighbours 1 Si at 1.63 Å, 1 Li at 2.00 Å, 1 Sc at 2.09 Å, 1 Fe at 2.17 Å
O ×4 at 0.3680 0.5485 0.5887; neighbours 1 Si at 1.60 Å, 1 Fe at 1.91 Å, 1 Li at 2.12 Å
O ×4 at 0.3556 0.6008 0.7961; neighbours 2 Si at 1.62 Å
O ×4 at 0.3806 0.5182 0.1038; neighbours 1 Si at 1.64 Å, 1 Fe at 2.02 Å, 1 Li at 2.05 Å, 1 Sc at 2.19 Å
O ×4 at 0.3554 0.5971 0.2937; neighbours 2 Si at 1.62 Å
O ×4 at 0.1409 0.7010 0.2009; neighbours 2 Si at 1.62 Å
O ×4 at 0.1287 0.8491 0.4072; neighbours 1 Si at 1.60 Å, 1 Fe at 1.92 Å, 1 Li at 2.09 Å
O ×4 at 0.1295 0.6482 0.4098; neighbours 1 Si at 1.60 Å, 1 Fe at 1.92 Å, 1 Li at 2.10 Å
O ×4 at 0.1167 0.5832 0.3985; neighbours 1 Si at 1.63 Å, 1 Li at 1.99 Å, 2 Fe at 2.03–2.16 Å
O ×4 at 0.1197 0.7834 0.4113; neighbours 1 Si at 1.63 Å, 1 Li at 2.01 Å, 1 Sc at 2.09 Å, 1 Fe at 2.17 Å
O ×4 at 0.1466 0.6971 0.7062; neighbours 2 Si at 1.62 Å
O ×4 at 0.1305 0.7500 0.9042; neighbours 1 Si at 1.59 Å, 1 Sc at 2.00 Å, 1 Li at 2.08 Å
O ×4 at 0.1283 0.5517 0.9097; neighbours 1 Si at 1.60 Å, 1 Fe at 1.91 Å, 1 Li at 2.10 Å
O ×4 at 0.1159 0.6160 0.8971; neighbours 1 Si at 1.64 Å, 1 Li at 2.02 Å, 2 Fe at 2.02–2.13 Å
O ×4 at 0.1188 0.8173 0.8949; neighbours 1 Si at 1.64 Å, 1 Fe at 2.02 Å, 1 Li at 2.04 Å, 1 Sc at 2.19 Å
O ×4 at 0.1402 0.5020 0.1987; neighbours 2 Si at 1.62 Å
Volume 526.6 Å³ per formula unit, formation energy -2.961 eV/atom

### DyTiFe11C
Space group Imm2 (No. 44), 28 atoms in the conventional cell
Cell: a = 4.832 Å, b = 8.570 Å, c = 8.506 Å
Dy ×2 at 0.5000 0.5000 0.5067; neighbours 2 C at 2.42 Å, 19 Fe at 2.97–3.30 Å, 1 Ti at 3.17 Å
Ti ×2 at 0.5000 0.5000 0.1343; neighbours 13 Fe at 2.37–2.94 Å, 1 Dy at 3.17 Å
Fe ×2 at 0.0000 0.5000 0.7257; neighbours 1 C at 1.91 Å, 10 Fe at 2.46–2.71 Å, 2 Dy at 3.05 Å
Fe ×2 at 0.0000 0.5000 0.2772; neighbours 1 C at 1.91 Å, 8 Fe at 2.48–2.66 Å, 2 Ti at 2.70 Å, 2 Dy at 3.11 Å
Fe ×4 at 0.5000 0.7794 0.9979; neighbours 1 C at 1.89 Å, 9 Fe at 2.44–2.71 Å, 1 Ti at 2.66 Å, 2 Dy at 3.07 Å
Fe ×8 at 0.7489 0.7480 0.7508; neighbours 9 Fe at 2.41–2.63 Å, 1 Ti at 2.67 Å, 2 Dy at 3.21–3.30 Å
Fe ×2 at 0.5000 0.5000 0.8560; neighbours 1 Ti at 2.37 Å, 12 Fe at 2.60–2.97 Å, 1 Dy at 2.97 Å
Fe ×4 at 0.0000 0.3585 0.9997; neighbours 11 Fe at 2.42–2.97 Å, 2 Ti at 2.94 Å, 1 Dy at 3.07 Å
C ×2 at 0.0000 0.5000 0.5016; neighbours 4 Fe at 1.89–1.91 Å, 2 Dy at 2.42 Å
Volume 176.1 Å³ per formula unit, formation energy -0.064 eV/atom

### TaNS
Space group P4/nmm (No. 129), 6 atoms in the conventional cell, origin choice 2
Cell: a = 3.526 Å, c = 6.087 Å
Ta ×2 at 0.7500 0.7500 0.1866; neighbours 4 N at 2.10 Å, 5 S at 2.63–2.76 Å
S ×2 at 0.7500 0.7500 0.6191; neighbours 5 Ta at 2.63–2.76 Å
N ×2 at 0.7500 0.2500 0.0000; neighbours 4 Ta at 2.10 Å
Volume 37.8 Å³ per formula unit, formation energy -0.971 eV/atom
Same arrangement of atoms: ZrSO, SrClF, YbHCl

### Zr4O
Space group R-3 (No. 148), 45 atoms in the conventional cell
Cell: a = 5.605 Å, c = 31.071 Å
Zr ×18 at 0.6638 0.6675 0.9591; neighbours 1 O at 2.27 Å
Zr ×18 at 0.3319 0.0070 0.7920; neighbours 2 O at 2.26 Å
O ×3 at 0.6667 0.3333 0.8333; neighbours 6 Zr at 2.26 Å
O ×6 at 0.3333 0.6667 0.9167; neighbours 6 Zr at 2.26 Å
Volume 93.9 Å³ per formula unit, formation energy -1.232 eV/atom